Bond lengths by coordination number (calculated, machine-learned potential)

bond  neighbours  average length, median (Å)  average length, middle 80% (Å)  crystals  example
Ca–F  8           2.36                        2.33–2.41                       73        Ca5ThF14
Sr–F  8           2.49                        2.46–2.55                       27        Sr2CuF6
Ba–F  8           2.67                        2.63–2.74                       17        BaF2

---

Lowest-energy products of mixtures of solids, 0 K

CaF2 + Ir: no products of lower energy found
2 PbSe2 + 2 Pu -> Pb + PbSe + Pu2Se3   −206 ± 7 kcal/mol
3 CoBr2 + 2 Y -> 3 Co + 2 YBr3   −253 ± 5 kcal/mol
3 RuTe2 + 4 Dy -> 3 Ru + 2 Dy2Te3   −291 ± 11 kcal/mol

---

Reaction energies between solids at 0 K

CaF2 + 2 HF → CaH2F4   -32 ± 20 kJ/mol
WO3 + 2 Na2O → Na4WO5   -421 ± 16 kJ/mol
5 ThO2 + La2O3 → La2Th5O13   72 ± 30 kJ/mol
2 B2O3 + Sm2O3 → Sm2B4O9   -222 ± 20 kJ/mol